Crystal structures (calculated, machine-learned potential, ±3 kJ/mol per atom)

### NbN2Cl6
Space group Imm2 (No. 44), 18 atoms in the conventional cell
Cell: a = 7.785 Å, b = 8.139 Å, c = 7.477 Å
Nb ×2; neighbours 6 Cl at 2.25–2.51 Å
N ×4
Cl ×4; neighbours 1 Nb at 2.31 Å
Cl ×4; neighbours 1 Nb at 2.51 Å
Cl ×4; neighbours 1 Nb at 2.25 Å
Volume 236.9 Å³ per formula unit, formation energy 224 kJ/mol

---

### Nb3N2Cl7O5
Space group P1 (No. 1), 34 atoms in the conventional cell
Cell: a = 8.266 Å, b = 10.148 Å, c = 11.112 Å, α = 74.68 °, β = 89.97 °, γ = 66.30 °
Nb ×1; neighbours 3 O at 1.82–1.88 Å, 2 Cl at 2.27–2.74 Å
Nb ×1; neighbours 3 O at 1.75–2.00 Å, 2 Cl at 2.25–2.45 Å
Nb ×1; neighbours 3 O at 1.75–2.00 Å, 2 Cl at 2.25–2.45 Å
Nb ×1; neighbours 3 O at 1.82–1.88 Å, 2 Cl at 2.27–2.74 Å
Nb ×1; neighbours 4 O at 1.81–2.20 Å, 2 Cl at 2.33 Å
Nb ×1; neighbours 4 O at 1.81–2.20 Å, 2 Cl at 2.33 Å
N ×1; neighbours 1 Cl at 1.61 Å
N ×1; neighbours 1 Cl at 1.61 Å
N ×1; neighbours 1 Cl at 1.61 Å
N ×1; neighbours 1 Cl at 1.61 Å
Cl ×1; neighbours 1 N at 1.61 Å
Cl ×1; neighbours 1 N at 1.61 Å
Cl ×1; neighbours 1 N at 1.61 Å
Cl ×1; neighbours 1 N at 1.61 Å
Cl ×1; neighbours 1 Nb at 2.27 Å
Cl ×1; neighbours 1 Nb at 2.25 Å
Cl ×1; neighbours 1 Nb at 2.25 Å
Cl ×1; neighbours 1 Nb at 2.27 Å
Cl ×1; neighbours 1 Nb at 2.33 Å
Cl ×1; neighbours 1 Nb at 2.34 Å
Cl ×1; neighbours 1 Nb at 2.34 Å
Cl ×1; neighbours 1 Nb at 2.33 Å
Cl ×1; neighbours 2 Nb at 2.45–2.74 Å
Cl ×1; neighbours 2 Nb at 2.45–2.74 Å
O ×1; neighbours 2 Nb at 1.82–1.98 Å
O ×1; neighbours 2 Nb at 1.75–2.20 Å
O ×1; neighbours 2 Nb at 1.75–2.20 Å
O ×1; neighbours 2 Nb at 1.82–1.98 Å
O ×1; neighbours 2 Nb at 1.82–1.99 Å
O ×1; neighbours 2 Nb at 1.81–2.00 Å
O ×1; neighbours 2 Nb at 1.81–2.00 Å
O ×1; neighbours 2 Nb at 1.82–1.99 Å
O ×1; neighbours 2 Nb at 1.88–1.94 Å
O ×1; neighbours 2 Nb at 1.88–1.94 Å
Volume 408.6 Å³ per formula unit, formation energy -2046 kJ/mol